Crystal structures (computed, ±5 kJ/mol per atom)

### CoH6C2O6
Space group P2_1/c (No. 14), 90 atoms in the conventional cell
Cell: a = 9.709 Å, b = 5.398 Å, c = 14.913 Å, β = 104.44 °
Co ×4 at 0.4572 0.8860 0.8213
Co ×2 at 0.0000 0.0000 0.5000
H ×4 at 0.3274 0.7642 0.9514
H ×4 at 0.4887 0.7693 0.0067
H ×4 at 0.4400 0.3616 0.8435
H ×4 at 0.2887 0.2563 0.8394
H ×4 at 0.3217 0.9064 0.5758
H ×4 at 0.8759 0.4323 0.5291
H ×4 at 0.9337 0.3012 0.6234
H ×4 at 0.0437 0.3497 0.7979
H ×4 at 0.1422 0.5155 0.7559
C ×4 at 0.3158 0.0269 0.6339
C ×4 at 0.2072 0.8931 0.6762
C ×4 at 0.2614 0.2745 0.5877
O ×4 at 0.4244 0.7419 0.9463
O ×4 at 0.3896 0.2273 0.8674
O ×4 at 0.4488 0.0502 0.6961
O ×4 at 0.2494 0.8049 0.7561
O ×4 at 0.0816 0.8642 0.6284
O ×4 at 0.3364 0.4630 0.6102
O ×4 at 0.1469 0.2765 0.5246
O ×4 at 0.8769 0.2718 0.5609
O ×4 at 0.1108 0.3451 0.7590
Volume 126.2 Å³ per formula unit, formation energy -1613 kJ/mol

### MgZn2Fe4O8
Space group Cm (No. 8), 30 atoms in the conventional cell
Cell: a = 10.468 Å, b = 5.968 Å, c = 6.350 Å, β = 126.18 °
Mg ×2 at 0.2989 0.5000 0.7979
Zn ×4 at 0.0591 0.7744 0.5597
Fe ×2 at 0.6158 0.5000 0.1199
Fe ×2 at 0.6974 0.0000 0.1931
Fe ×2 at 0.8757 0.5000 0.6592
Fe ×2 at 0.8746 0.5000 0.0905
O ×2 at 0.1170 0.5000 0.8229
O ×2 at 0.1203 0.5000 0.4127
O ×4 at 0.8297 0.7364 0.3178
O ×4 at 0.4287 0.2369 0.9400
O ×2 at 0.1423 0.0000 0.8460
O ×2 at 0.1438 0.0000 0.4438
Volume 160.1 Å³ per formula unit, formation energy -2421 kJ/mol

### LaHg2Pb
Space group I4/mmm (No. 139), 8 atoms in the conventional cell
Cell: a = 4.765 Å, c = 9.182 Å
La ×2 at 0.0000 0.0000 0.0000
Hg ×4 at 0.5000 0.0000 0.2500
Pb ×2 at 0.0000 0.0000 0.5000
Volume 104.2 Å³ per formula unit, formation energy -210 kJ/mol

### Rb2FeZrP3O12
Space group P2_13 (No. 198), 76 atoms in the conventional cell
Cell: a = 10.065 Å
Rb ×4 at 0.5707 0.5707 0.5707
Rb ×4 at 0.7101 0.2101 0.2899
Zr ×4 at 0.6437 0.8563 0.1437
Fe ×4 at 0.5865 0.4135 0.9135
P ×12 at 0.5381 0.2250 0.6319
O ×12 at 0.5010 0.5808 0.8508
O ×12 at 0.5263 0.4500 0.2936
O ×12 at 0.5190 0.3018 0.7606
O ×12 at 0.5821 0.6825 0.2360
Volume 254.9 Å³ per formula unit, formation energy -5012 kJ/mol
Same arrangement of atoms: Rb2FeTiP3O12

### Li2Fe2C3O9
Space group Cm (No. 8), 32 atoms in the conventional cell
Cell: a = 7.046 Å, b = 9.577 Å, c = 4.923 Å, β = 95.38 °
Li ×4 at 0.9289 0.8006 0.5561
Fe ×2 at 0.4252 0.5000 0.0554
Fe ×2 at 0.0949 0.5000 0.4826
C ×4 at 0.1726 0.7026 0.9895
C ×2 at 0.7447 0.5000 0.4864
O ×4 at 0.0796 0.8137 0.9594
O ×4 at 0.2236 0.6450 0.2241
O ×4 at 0.8417 0.6131 0.4964
O ×2 at 0.5604 0.5000 0.4631
O ×4 at 0.2289 0.6369 0.7807
Volume 165.4 Å³ per formula unit, formation energy -2564 kJ/mol

### KNbCl6
Space group Pmn2_1 (No. 31), 16 atoms in the conventional cell
Cell: a = 6.877 Å, b = 6.877 Å, c = 9.734 Å
K ×2 at 0.5000 0.2512 0.7430
Nb ×2 at 0.5000 0.7509 0.9930
Cl ×4 at 0.7587 0.4908 0.4934
Cl ×2 at 0.5000 0.7504 0.7517
Cl ×4 at 0.7419 0.9919 0.9924
Cl ×2 at 0.0000 0.2501 0.7343
Volume 230.2 Å³ per formula unit, formation energy -1255 kJ/mol